# Relaxed crystal structures (calculated, machine-learned potential, ±5 kJ/mol per atom)

CeRuRh
Space group Imma (No. 74), 12 atoms in the conventional cell
Cell: a = 5.066 Å, b = 5.383 Å, c = 7.817 Å
Ce ×4 at 0.5000 0.7500 0.1239
Ru ×4 at 0.7500 0.2500 0.2500
Rh ×4 at 0.0000 0.0000 0.0000
Volume 53.3 Å³ per formula unit, formation energy -142 kJ/mol

Li2SnVP2O8
Space group P2_1 (No. 4), 28 atoms in the conventional cell
Cell: a = 4.783 Å, b = 6.159 Å, c = 11.654 Å, β = 91.91 °
Li ×2 at 0.5685 0.9845 0.0210
Li ×2 at 0.1297 0.0501 0.4450
V ×2 at 0.8988 0.7450 0.8035
Sn ×2 at 0.4331 0.2388 0.7291
P ×2 at 0.8867 0.2509 0.9208
P ×2 at 0.3001 0.7477 0.6389
O ×2 at 0.1709 0.7402 0.9515
O ×2 at 0.1985 0.2605 0.8948
O ×2 at 0.6163 0.7242 0.6528
O ×2 at 0.8077 0.2749 0.4835
O ×2 at 0.7366 0.0492 0.8665
O ×2 at 0.7262 0.4499 0.8700
O ×2 at 0.1462 0.5477 0.6918
O ×2 at 0.1924 0.9368 0.7156
Volume 171.6 Å³ per formula unit, formation energy -3214 kJ/mol

* * *

# Relaxed crystal structures (±1.2 kcal/mol per atom)

MgTi2S4
Space group C2/m (No. 12), 14 atoms in the conventional cell
Cell: a = 6.038 Å, b = 3.486 Å, c = 18.028 Å, β = 97.14 °
Mg ×2 at 0.0000 0.5000 0.5000
Ti ×4 at 0.4340 0.0000 0.3223
S ×4 at 0.0737 0.0000 0.2496
S ×4 at 0.8011 0.0000 0.4132
Volume 188.3 Å³ per formula unit, formation energy -234 kcal/mol

Dy4Co3Ga16
Space group P4/mmm (No. 123), 23 atoms in the conventional cell
Cell: a = 5.972 Å, c = 10.961 Å
Dy ×4 at 0.5000 0.0000 0.8063
Ga ×8 at 0.2503 0.2503 0.6164
Ga ×4 at 0.2804 0.2804 0.0000
Ga ×2 at 0.5000 0.5000 0.8028
Ga ×2 at 0.0000 0.0000 0.7810
Co ×2 at 0.5000 0.0000 0.5000
Co ×1 at 0.0000 0.0000 0.0000
Volume 390.9 Å³ per formula unit, formation energy -315 kcal/mol
Same arrangement of atoms: Er4Co3Ga16, Ho4Co3Ga16, Tb4Co3Ga16

YFe3Se2ClO8
Space group Pmmn (No. 59), 30 atoms in the conventional cell, origin choice 2
Cell: a = 6.388 Å, b = 9.450 Å, c = 7.091 Å
Y ×2 at 0.7500 0.7500 0.7794
Fe ×4 at 0.0000 0.5000 0.5000
Fe ×2 at 0.2500 0.2500 0.7000
Se ×4 at 0.2500 0.5630 0.9201
Cl ×2 at 0.7500 0.2500 0.6102
O ×4 at 0.7500 0.6118 0.5081
O ×4 at 0.7500 0.6177 0.0739
O ×8 at 0.0425 0.5915 0.7770
Volume 214.0 Å³ per formula unit, formation energy -588 kcal/mol